# Relaxed crystal structure (computed, from a machine-learned potential, ±3 kJ/mol per atom)

### MgCoYW2O8
Space group P1 (No. 1), 13 atoms in the conventional cell
Cell: a = 5.084 Å, b = 5.949 Å, c = 6.198 Å, α = 109.67 °, β = 92.10 °, γ = 111.25 °
Y ×1 at 0.4382 0.9246 0.2755; neighbours 6 O at 2.22–2.39 Å
Mg ×1 at 0.1600 0.9551 0.7226; neighbours 5 O at 1.93–2.09 Å
Co ×1 at 0.6047 0.8172 0.7975; neighbours 5 O at 1.94–2.15 Å, 1 W at 2.54 Å
W ×1 at 0.1294 0.4220 0.6534; neighbours 6 O at 1.82–2.14 Å, 1 Co at 2.54 Å, 1 W at 2.65 Å
W ×1 at 0.7268 0.3989 0.9146; neighbours 6 O at 1.75–2.15 Å, 1 W at 2.65 Å
O ×1 at 0.9070 0.1659 0.3835; neighbours 1 W at 1.82 Å, 1 Y at 2.22 Å
O ×1 at 0.3244 0.6973 0.5190; neighbours 1 Co at 1.94 Å, 1 W at 2.04 Å, 1 Mg at 2.09 Å, 1 Y at 2.30 Å
O ×1 at 0.9141 0.1511 0.8094; neighbours 1 Mg at 1.97 Å, 2 W at 1.98–2.14 Å, 1 Co at 2.01 Å
O ×1 at 0.4299 0.5846 0.9624; neighbours 1 Co at 1.97 Å, 2 W at 2.10–2.15 Å, 1 Y at 2.27 Å
O ×1 at 0.4648 0.1108 0.0014; neighbours 1 Mg at 1.98 Å, 1 W at 2.00 Å, 1 Co at 2.15 Å, 1 Y at 2.30 Å
O ×1 at 0.9401 0.6409 0.1771; neighbours 1 W at 1.75 Å, 1 Y at 2.39 Å
O ×1 at 0.8947 0.6338 0.7362; neighbours 1 Mg at 1.93 Å, 2 W at 1.99–2.04 Å, 1 Co at 2.11 Å
O ×1 at 0.4075 0.2183 0.6085; neighbours 1 Mg at 1.98 Å, 2 W at 2.13 Å, 1 Y at 2.27 Å
Volume 161.8 Å³ per formula unit, formation energy -2924 kJ/mol

---

# Crystal structures of Mg6YW (±5 kJ/mol)

A) Amm2, 175.1 Å³ per formula unit, energy above the lowest 0.0 kJ/mol
   Y: 2 W at 2.93 Å, 10 Mg at 3.04–3.38 Å
   Mg: 8 Mg at 2.94–3.30 Å, 2 Y at 3.04–3.38 Å, 2 W at 3.12 Å
   Mg: 10 Mg at 3.08–3.29 Å, 2 Y at 3.12 Å
   Mg: 8 Mg at 3.02–3.25 Å, 2 W at 3.19–3.23 Å, 2 Y at 3.21 Å
   Mg: 10 Mg at 3.08–3.25 Å, 2 W at 3.12 Å
   W: 2 Y at 2.93 Å, 10 Mg at 3.12–3.23 Å
B) Amm2, 175.6 Å³ per formula unit, energy above the lowest 17.5 kJ/mol
   Y: 2 W at 3.07 Å, 10 Mg at 3.14–3.22 Å
   Mg: 8 Mg at 3.06–3.21 Å, 2 W at 3.14–3.31 Å, 2 Y at 3.22 Å
   Mg: 8 Mg at 2.87–3.50 Å, 2 W at 3.04 Å, 2 Y at 3.17 Å
   Mg: 10 Mg at 3.09–3.30 Å, 2 Y at 3.14 Å
   Mg: 10 Mg at 2.94–3.50 Å, 2 W at 3.03 Å
   W: 10 Mg at 3.03–3.31 Å, 2 Y at 3.07 Å

---

# Relaxed crystal structure (±0.05 eV per atom)

### YW2Fe10
Space group Immm (No. 71), 26 atoms in the conventional cell
Cell: a = 4.751 Å, b = 8.537 Å, c = 8.626 Å
Y ×2 at 0.0000 0.0000 0.0000; neighbours 18 Fe at 3.01–3.26 Å, 2 W at 3.07 Å
Fe ×4 at 0.0000 0.7173 0.5000; neighbours 8 Fe at 2.48–2.69 Å, 2 W at 2.72 Å, 2 Y at 3.01 Å
Fe ×4 at 0.5000 0.0000 0.7733; neighbours 8 Fe at 2.45–2.69 Å, 2 W at 2.62 Å, 2 Y at 3.08 Å
Fe ×8 at 0.2500 0.7500 0.7500; neighbours 8 Fe at 2.38–2.63 Å, 2 W at 2.61 Å, 2 Y at 3.26 Å
Fe ×4 at 0.5000 0.1420 0.5000; neighbours 9 Fe at 2.42–2.66 Å, 4 W at 2.94 Å, 1 Y at 3.06 Å
W ×4 at 0.0000 0.0000 0.3556; neighbours 1 W at 2.49 Å, 12 Fe at 2.61–2.94 Å, 1 Y at 3.07 Å
Volume 174.9 Å³ per formula unit, formation energy 0.56 eV per formula unit